# Relaxed crystal structures (computed, from a machine-learned potential, ±5 kJ/mol per atom)

Pr12Mn11O36
Space group P2_1/c (No. 14), 118 atoms in the conventional cell
Cell: a = 7.850 Å, b = 22.665 Å, c = 10.778 Å, β = 133.23 °
Pr ×4 at 0.0618 0.0811 0.7870
Pr ×4 at 0.0663 0.4201 0.7636
Pr ×4 at 0.0561 0.7508 0.7729
Pr ×4 at 0.4394 0.5825 0.2134
Pr ×4 at 0.4446 0.2512 0.2150
Pr ×4 at 0.4071 0.9221 0.1971
Mn ×2 at 0.5000 0.5000 0.0000
Mn ×4 at 0.4948 0.6664 0.9975
Mn ×4 at 0.4960 0.8340 0.0003
Mn ×2 at 0.5000 0.0000 0.0000
Mn ×2 at 0.0000 0.5000 0.0000
Mn ×4 at 0.0085 0.3362 0.0032
Mn ×4 at 0.9942 0.8314 0.9981
O ×4 at 0.3211 0.4858 0.7701
O ×4 at 0.3239 0.1509 0.7657
O ×4 at 0.3108 0.8190 0.7632
O ×4 at 0.3163 0.3459 0.7642
O ×4 at 0.3213 0.0144 0.7632
O ×4 at 0.2989 0.6820 0.7583
O ×4 at 0.4859 0.4161 0.0351
O ×4 at 0.4740 0.0822 0.0306
O ×4 at 0.4738 0.7494 0.0301
O ×4 at 0.1805 0.6505 0.9474
O ×4 at 0.1837 0.5150 0.9465
O ×4 at 0.1948 0.3193 0.9528
O ×4 at 0.2003 0.1826 0.9535
O ×4 at 0.1868 0.8459 0.9471
O ×4 at 0.2219 0.9854 0.9468
O ×4 at 0.9736 0.4179 0.9369
O ×4 at 0.9740 0.7480 0.9462
O ×4 at 0.9967 0.0893 0.9657
Volume 698.7 Å³ per formula unit, formation energy −16973 kJ/mol

Dy5NiPb3
Space group P6_3/mcm (No. 193), 18 atoms in the conventional cell
Cell: a = 9.042 Å, c = 6.559 Å
Dy ×6 at 0.0000 0.7561 0.7500
Dy ×4 at 0.6667 0.3333 0.0000
Ni ×2 at 0.0000 0.0000 0.5000
Pb ×6 at 0.0000 0.3966 0.7500
Volume 232.2 Å³ per formula unit, formation energy −605 kJ/mol

Na2SiO3
Space group Cmc2_1 (No. 36), 24 atoms in the conventional cell
Cell: a = 10.484 Å, b = 6.050 Å, c = 4.782 Å
Na ×8 at 0.6655 0.8387 0.4987
Si ×4 at 0.0000 0.8422 0.4603
O ×4 at 0.5000 0.5862 0.6215
O ×8 at 0.8702 0.7118 0.5171
Volume 75.8 Å³ per formula unit, formation energy −1553 kJ/mol

---

# Relaxed crystal structures (±0.05 eV/atom)

AgB6Cl6
Space group Pa-3 (No. 205), 104 atoms in the conventional cell
Cell: a = 12.240 Å
Ag ×8 at 0.1273 0.1273 0.1273
B ×24 at 0.4048 0.5748 0.5652
B ×24 at 0.6325 0.9732 0.0324
Cl ×24 at 0.3009 0.6525 0.6305
Cl ×24 at 0.2261 0.0516 0.9380
Volume 229.2 Å³ per formula unit, formation energy -0.797 eV/atom

ZnCu3V4O12
Space group Imm2 (No. 44), 40 atoms in the conventional cell
Cell: a = 7.223 Å, b = 7.269 Å, c = 7.316 Å
V ×8 at 0.2610 0.2513 0.2637
Zn ×2 at 0.0000 0.0000 0.0794
Cu ×2 at 0.5000 0.5000 0.9952
Cu ×2 at 0.0000 0.5000 0.0096
Cu ×2 at 0.0000 0.5000 0.4921
O ×8 at 0.3204 0.7971 0.4902
O ×4 at 0.0000 0.1860 0.6835
O ×4 at 0.8045 0.5000 0.3059
O ×4 at 0.2937 0.0000 0.1696
O ×4 at 0.0000 0.1821 0.2957
Volume 192.0 Å³ per formula unit, formation energy -1.875 eV/atom

Mn5Cr4O12
Space group P-1 (No. 2), 42 atoms in the conventional cell
Cell: a = 5.952 Å, b = 6.005 Å, c = 13.310 Å, α = 102.79 °, β = 102.82 °, γ = 90.29 °
Mn ×2 at 0.7865 0.5417 0.0821
Mn ×2 at 0.4629 0.2104 0.4153
Mn ×2 at 0.1199 0.8743 0.7470
Mn ×2 at 0.6657 0.6649 0.8310
Mn ×1 at 0.0000 0.0000 0.5000
Mn ×1 at 0.0000 0.0000 0.0000
Cr ×2 at 0.6629 0.6650 0.3348
Cr ×1 at 0.5000 0.0000 0.0000
Cr ×2 at 0.1617 0.6711 0.3334
Cr ×2 at 0.6660 0.1633 0.8312
Cr ×1 at 0.0000 0.5000 0.5000
O ×2 at 0.5864 0.1158 0.6741
O ×2 at 0.2456 0.7877 0.0091
O ×2 at 0.9186 0.4515 0.3424
O ×2 at 0.8998 0.3882 0.8214
O ×2 at 0.5670 0.0579 0.1558
O ×2 at 0.2111 0.7518 0.4921
O ×2 at 0.4476 0.4165 0.8250
O ×2 at 0.1240 0.0909 0.1681
O ×2 at 0.7574 0.7233 0.4897
O ×2 at 0.5947 0.5575 0.6772
O ×2 at 0.2595 0.2307 0.0138
O ×2 at 0.9177 0.8955 0.3466
Volume 225.8 Å³ per formula unit, formation energy -2.250 eV/atom

MgTi2
Space group R32 (No. 155), 18 atoms in the conventional cell
Cell: a = 5.149 Å, c = 14.571 Å
Mg ×6 at 0.0000 0.0000 0.8340
Ti ×9 at 0.6650 0.0000 0.0000
Ti ×3 at 0.6667 0.3333 0.8333
Volume 55.8 Å³ per formula unit, formation energy 0.215 eV/atom
Same arrangement of atoms: MgGa2, MgCd2, Li2Mg, MgSn2

Li2MnP4O12
Space group Pnma (No. 62), 76 atoms in the conventional cell
Cell: a = 9.370 Å, b = 9.260 Å, c = 10.026 Å
Li ×8 at 0.5056 0.6018 0.3282
Mn ×4 at 0.5127 0.7500 0.6944
P ×4 at 0.6929 0.2500 0.8943
P ×8 at 0.7070 0.0369 0.1126
P ×4 at 0.7267 0.7500 0.9857
O ×4 at 0.5981 0.2500 0.7763
O ×8 at 0.6164 0.0715 0.2302
O ×4 at 0.6144 0.2500 0.4820
O ×8 at 0.6355 0.5592 0.6210
O ×8 at 0.6456 0.1161 0.9842
O ×4 at 0.6503 0.7500 0.3759
O ×4 at 0.6450 0.7500 0.8607
O ×8 at 0.6710 0.6242 0.0794
Volume 217.5 Å³ per formula unit, formation energy -2.530 eV/atom

LiVPO4
Space group Imma (No. 74), 28 atoms in the conventional cell
Cell: a = 5.640 Å, b = 5.669 Å, c = 8.009 Å
Li ×4 at 0.2500 0.2500 0.2500
V ×4 at 0.5000 0.5000 0.0000
P ×4 at 0.5000 0.7500 0.3699
O ×8 at 0.2774 0.2500 0.5150
O ×8 at 0.0000 0.4742 0.7620
Volume 64.0 Å³ per formula unit, formation energy -2.515 eV/atom

MgV4O8F4
Space group P1 (No. 1), 17 atoms in the conventional cell
Cell: a = 5.046 Å, b = 5.079 Å, c = 9.297 Å, α = 104.73 °, β = 90.27 °, γ = 119.56 °
Mg ×1 at 0.6134 0.2230 0.8009
V ×1 at 0.9759 0.9705 0.9897
V ×1 at 0.2197 0.4984 0.7353
V ×1 at 0.4312 0.9161 0.4718
V ×1 at 0.7352 0.4413 0.2319
O ×1 at 0.0109 0.6357 0.8855
O ×1 at 0.6662 0.9168 0.8909
O ×1 at 0.1028 0.8328 0.3818
O ×1 at 0.9022 0.1918 0.6344
O ×1 at 0.3953 0.1725 0.1294
O ×1 at 0.3178 0.8145 0.6440
O ×1 at 0.9708 0.3465 0.1448
O ×1 at 0.5036 0.6489 0.3782
F ×1 at 0.5134 0.3888 0.6464
F ×1 at 0.7775 0.7488 0.1331
F ×1 at 0.7056 0.2503 0.3876
F ×1 at 0.2766 0.2712 0.8822
Volume 198.0 Å³ per formula unit, formation energy -2.622 eV/atom

NaV2P2O9
Space group Pnma (No. 62), 56 atoms in the conventional cell
Cell: a = 13.805 Å, b = 6.325 Å, c = 7.566 Å
Na ×4 at 0.2796 0.7500 0.8450
V ×4 at 0.3813 0.7500 0.3436
V ×4 at 0.5000 0.5000 0.0000
P ×4 at 0.4385 0.2500 0.3509
P ×4 at 0.1930 0.7500 0.3922
O ×8 at 0.8708 0.0515 0.5913
O ×4 at 0.9881 0.2500 0.3357
O ×4 at 0.4475 0.7500 0.1481
O ×4 at 0.2516 0.7500 0.2199
O ×8 at 0.8728 0.4425 0.1421
O ×4 at 0.4828 0.7500 0.5126
O ×4 at 0.2254 0.2500 0.0308
Volume 165.2 Å³ per formula unit, formation energy -2.575 eV/atom